Relaxed crystal structures (computed, ±0.03 eV/atom)

### RbNaMg30O31
Space group Pmm2 (No. 25), 63 atoms in the conventional cell
Cell: a = 8.521 Å, b = 8.529 Å, c = 8.357 Å
Rb ×1 at 0.0000 0.0000 0.1116; neighbours 11 O at 2.37–3.75 Å
Na ×1 at 0.0000 0.5000 0.9929; neighbours 6 O at 2.08–2.27 Å
Mg ×1 at 0.5000 0.5000 0.9943; neighbours 6 O at 2.00–2.15 Å
Mg ×1 at 0.5000 0.0000 0.9907; neighbours 6 O at 1.96–2.21 Å
Mg ×1 at 0.0000 0.5000 0.5014; neighbours 6 O at 1.93–2.22 Å
Mg ×1 at 0.0000 0.0000 0.5209; neighbours 5 O at 1.91–2.09 Å
Mg ×1 at 0.5000 0.5000 0.4999; neighbours 6 O at 2.04–2.15 Å
Mg ×1 at 0.5000 0.0000 0.5046; neighbours 6 O at 2.00–2.19 Å
Mg ×4 at 0.2491 0.7472 0.9959; neighbours 6 O at 2.08–2.16 Å
Mg ×4 at 0.2480 0.7509 0.4984; neighbours 6 O at 2.07–2.15 Å
Mg ×2 at 0.0000 0.7183 0.2448; neighbours 5 O at 1.87–2.11 Å
Mg ×2 at 0.5000 0.7451 0.2463; neighbours 6 O at 2.07–2.18 Å
Mg ×2 at 0.0000 0.7518 0.7591; neighbours 6 O at 2.02–2.27 Å
Mg ×2 at 0.5000 0.7493 0.7480; neighbours 6 O at 2.10–2.14 Å
Mg ×2 at 0.2538 0.5000 0.2455; neighbours 6 O at 2.06–2.18 Å
Mg ×2 at 0.2803 0.0000 0.2490; neighbours 5 O at 1.87–2.10 Å
Mg ×2 at 0.2471 0.5000 0.7493; neighbours 6 O at 2.10–2.16 Å
Mg ×2 at 0.2444 0.0000 0.7584; neighbours 6 O at 2.05–2.24 Å
O ×1 at 0.0000 0.5000 0.2645; neighbours 5 Mg at 1.87–2.17 Å, 1 Na at 2.27 Å
O ×1 at 0.5000 0.5000 0.2515; neighbours 6 Mg at 2.08–2.15 Å
O ×1 at 0.5000 0.0000 0.2556; neighbours 6 Mg at 1.87–2.21 Å
O ×1 at 0.0000 0.5000 0.7322; neighbours 5 Mg at 1.93–2.16 Å, 1 Na at 2.18 Å
O ×1 at 0.0000 0.0000 0.7491; neighbours 5 Mg at 1.91–2.12 Å, 1 Rb at 3.03 Å
O ×1 at 0.5000 0.5000 0.7439; neighbours 6 Mg at 2.04–2.16 Å
O ×1 at 0.5000 0.0000 0.7437; neighbours 6 Mg at 2.00–2.18 Å
O ×4 at 0.2451 0.7559 0.2472; neighbours 6 Mg at 2.10–2.18 Å, 1 Rb at 3.16 Å
O ×4 at 0.2493 0.7511 0.7466; neighbours 6 Mg at 2.07–2.14 Å
O ×2 at 0.0000 0.7440 0.0005; neighbours 4 Mg at 2.02–2.12 Å, 1 Na at 2.08 Å, 1 Rb at 2.37 Å
O ×2 at 0.5000 0.7494 0.9990; neighbours 6 Mg at 2.07–2.14 Å
O ×2 at 0.0000 0.7602 0.4877; neighbours 6 Mg at 2.06–2.27 Å, 1 Rb at 3.75 Å
O ×2 at 0.5000 0.7518 0.4957; neighbours 6 Mg at 2.09–2.15 Å
O ×2 at 0.2648 0.5000 0.9996; neighbours 5 Mg at 2.00–2.11 Å, 1 Na at 2.26 Å
O ×2 at 0.2703 0.0000 0.0020; neighbours 5 Mg at 1.96–2.16 Å, 1 Rb at 2.48 Å
O ×2 at 0.2512 0.5000 0.4951; neighbours 6 Mg at 2.09–2.14 Å
O ×2 at 0.2439 0.0000 0.4907; neighbours 6 Mg at 2.04–2.24 Å
Volume 607.3 Å³ per formula unit, formation energy -2.936 eV/atom

### RbNaMg14O15
Space group Pmm2 (No. 25), 31 atoms in the conventional cell
Cell: a = 4.166 Å, b = 8.257 Å, c = 10.123 Å
Rb ×1 at 0.5000 0.0000 0.4462; neighbours 6 O at 2.46–3.44 Å
Na ×1 at 0.5000 0.5000 0.0226; neighbours 5 O at 2.15–2.39 Å
Mg ×1 at 0.5000 0.0000 0.9820; neighbours 6 O at 1.99–2.08 Å
Mg ×1 at 0.5000 0.5000 0.4780; neighbours 5 O at 1.97–2.22 Å
Mg ×2 at 0.0000 0.2590 0.9852; neighbours 6 O at 2.00–2.19 Å
Mg ×2 at 0.0000 0.2553 0.5674; neighbours 5 O at 2.06–2.23 Å
Mg ×1 at 0.0000 0.5000 0.7843; neighbours 3 O at 1.88–1.93 Å
Mg ×1 at 0.0000 0.0000 0.7682; neighbours 6 O at 1.96–2.20 Å
Mg ×1 at 0.0000 0.5000 0.2699; neighbours 5 O at 2.06–2.17 Å
Mg ×1 at 0.0000 0.0000 0.1782; neighbours 5 O at 2.01–2.08 Å
Mg ×2 at 0.5000 0.2283 0.7691; neighbours 5 O at 1.89–2.16 Å
Mg ×2 at 0.5000 0.2507 0.1880; neighbours 5 O at 2.07–2.18 Å
O ×1 at 0.5000 0.0000 0.7856; neighbours 5 Mg at 1.89–2.09 Å, 1 Rb at 3.44 Å
O ×1 at 0.5000 0.5000 0.2590; neighbours 5 Mg at 2.09–2.22 Å, 1 Na at 2.39 Å
O ×1 at 0.5000 0.0000 0.1864; neighbours 5 Mg at 2.07 Å, 1 Rb at 2.63 Å
O ×2 at 0.0000 0.2665 0.7704; neighbours 6 Mg at 1.93–2.20 Å
O ×2 at 0.0000 0.2503 0.2016; neighbours 5 Mg at 2.08–2.19 Å
O ×1 at 0.0000 0.5000 0.9699; neighbours 3 Mg at 1.88–2.00 Å, 2 Na at 2.15 Å
O ×1 at 0.0000 0.0000 0.9797; neighbours 6 Mg at 2.01–2.14 Å
O ×1 at 0.0000 0.5000 0.4735; neighbours 5 Mg at 2.06–2.23 Å
O ×1 at 0.0000 0.0000 0.5750; neighbours 3 Mg at 1.96–2.11 Å, 2 Rb at 2.46 Å
O ×2 at 0.5000 0.2449 0.9819; neighbours 5 Mg at 2.02–2.16 Å, 1 Na at 2.15 Å
O ×2 at 0.5000 0.2986 0.5821; neighbours 4 Mg at 1.97–2.12 Å, 1 Rb at 2.82 Å
Volume 348.2 Å³ per formula unit, formation energy -2.703 eV/atom

### RbNaMg6O7
Space group P4mm (No. 99), 15 atoms in the conventional cell
Cell: a = 4.493 Å, c = 8.469 Å
Rb ×1 at 0.0000 0.0000 0.9169; neighbours 9 O at 2.35–3.49 Å
Na ×1 at 0.5000 0.5000 0.0121; neighbours 6 O at 2.25 Å
Mg ×1 at 0.5000 0.5000 0.5090; neighbours 6 O at 1.96–2.26 Å
Mg ×1 at 0.0000 0.0000 0.4793; neighbours 5 O at 1.87–2.29 Å
Mg ×2 at 0.0000 0.5000 0.7652; neighbours 4 O at 1.96–2.25 Å
Mg ×2 at 0.0000 0.5000 0.2285; neighbours 6 O at 1.95–2.58 Å
O ×1 at 0.5000 0.5000 0.7465; neighbours 5 Mg at 2.01–2.25 Å, 1 Na at 2.25 Å, 4 Rb at 3.49 Å
O ×1 at 0.5000 0.5000 0.2773; neighbours 5 Mg at 1.96–2.28 Å, 1 Na at 2.25 Å
O ×1 at 0.0000 0.0000 0.2588; neighbours 5 Mg at 1.87–2.26 Å, 1 Rb at 2.90 Å
O ×2 at 0.0000 0.5000 0.9979; neighbours 2 Mg at 1.95–1.97 Å, 2 Na at 2.25 Å, 2 Rb at 2.35 Å
O ×2 at 0.0000 0.5000 0.5334; neighbours 6 Mg at 1.96–2.58 Å
Volume 170.9 Å³ per formula unit, formation energy -2.154 eV/atom